# Relaxed crystal structures (calculated, from a machine-learned potential, ±5 kJ/mol per atom)

SrPdCd2
Space group Cmcm (No. 63), 16 atoms in the conventional cell
Cell: a = 4.415 Å, b = 10.569 Å, c = 8.043 Å
Sr ×4 at 0.0000 0.0630 0.2500
Cd ×8 at 0.0000 0.3521 0.4442
Pd ×4 at 0.5000 0.2778 0.2500
Volume 93.8 Å³ per formula unit, formation energy -191 kJ/mol

TbPdCd
Space group P-62m (No. 189), 9 atoms in the conventional cell
Cell: a = 7.534 Å, c = 3.880 Å
Tb ×3 at 0.5948 0.0000 0.0000
Cd ×3 at 0.2564 0.0000 0.5000
Pd ×2 at 0.3333 0.6667 0.5000
Pd ×1 at 0.0000 0.0000 0.0000
Volume 63.6 Å³ per formula unit, formation energy -211 kJ/mol
Same arrangement of atoms: YbPdTl, HoNiAl, LuPdSn, HoNiSn

Tb4PdCd
Space group F-43m (No. 216), 96 atoms in the conventional cell
Cell: a = 13.622 Å
Tb ×16 at 0.6043 0.1043 0.1043
Tb ×24 at 0.4397 0.2500 0.2500
Tb ×24 at 0.8159 0.0000 0.0000
Cd ×16 at 0.8307 0.3307 0.3307
Pd ×16 at 0.3948 0.3948 0.3948
Volume 158.0 Å³ per formula unit, formation energy -259 kJ/mol
Same arrangement of atoms: Tm4NiCd, MgTb4Ir, MgNd4Ru, Sm4NiCd

TiPd2Cd
Space group I4/mmm (No. 139), 8 atoms in the conventional cell
Cell: a = 4.083 Å, c = 7.516 Å
Ti ×2 at 0.5000 0.5000 0.5000
Cd ×2 at 0.0000 0.0000 0.5000
Pd ×4 at 0.5000 0.0000 0.7500
Volume 62.7 Å³ per formula unit, formation energy -208 kJ/mol
Same arrangement of atoms: HfZrHg2